Polymorphs of Y2HgTl (calculated, machine-learned potential, ±3 kJ/mol)

a) P4/mmm, 101.6 Å³ per formula unit, relative energy 0.0 kJ/mol
   Y: 4 Hg at 3.21 Å, 4 Tl at 3.21 Å, 6 Y at 3.70 Å
   Tl: 8 Y at 3.21 Å
   Hg: 8 Y at 3.21 Å

b) Fm-3m, 101.7 Å³ per formula unit, relative energy 1.8 kJ/mol
   Y: 4 Tl at 3.21 Å, 4 Hg at 3.21 Å, 6 Y at 3.70 Å
   Tl: 8 Y at 3.21 Å
   Hg: 8 Y at 3.21 Å